Crystal structures (computed, from a machine-learned potential, ±0.7 kcal/mol per atom)

Li3VF6
Space group P2_1 (No. 4), 20 atoms in the conventional cell
Cell: a = 5.105 Å, b = 8.808 Å, c = 5.321 Å, β = 113.86 °
Li ×2 at 0.9269 0.8320 0.4161
Li ×2 at 0.3761 0.6630 0.3301
Li ×2 at 0.2687 0.3336 0.0918
V ×2 at 0.2689 0.0034 0.0273
F ×2 at 0.4791 0.1579 0.2819
F ×2 at 0.5136 0.5045 0.1934
F ×2 at 0.5265 0.8368 0.2351
F ×2 at 0.9887 0.3610 0.2289
F ×2 at 0.0279 0.9732 0.2165
F ×2 at 0.9741 0.6726 0.1959
Volume 109.4 Å³ per formula unit, formation energy -733 kcal/mol

LiV6F13
Space group P-1 (No. 2), 40 atoms in the conventional cell
Cell: a = 7.886 Å, b = 7.941 Å, c = 9.901 Å, α = 76.21 °, β = 75.66 °, γ = 61.78 °
Li ×2 at 0.2332 0.6688 0.0517
V ×2 at 0.0589 0.0552 0.2397
V ×2 at 0.2791 0.1339 0.5016
V ×2 at 0.4183 0.2171 0.0173
V ×2 at 0.1504 0.5831 0.5017
V ×2 at 0.5089 0.2418 0.7286
V ×2 at 0.6129 0.3309 0.2559
F ×2 at 0.0133 0.1612 0.6237
F ×2 at 0.1582 0.2409 0.1188
F ×2 at 0.1186 0.4019 0.3957
F ×2 at 0.2981 0.3132 0.6130
F ×2 at 0.4134 0.4148 0.1221
F ×2 at 0.1634 0.7442 0.6330
F ×2 at 0.5435 0.1165 0.3836
F ×2 at 0.3001 0.8238 0.1292
F ×2 at 0.4312 0.0499 0.8751
F ×2 at 0.4143 0.5435 0.3803
F ×2 at 0.3186 0.4485 0.8590
F ×2 at 0.1631 0.8373 0.8829
F ×2 at 0.2634 0.9747 0.3722
Volume 262.0 Å³ per formula unit, formation energy -1324 kcal/mol

Li2V2F7
Space group P-1 (No. 2), 22 atoms in the conventional cell
Cell: a = 5.339 Å, b = 6.802 Å, c = 8.490 Å, α = 71.55 °, β = 72.03 °, γ = 81.37 °
Li ×2 at 0.1525 0.4353 0.2518
Li ×2 at 0.6019 0.2531 0.3346
V ×2 at 0.2993 0.9934 0.1806
V ×2 at 0.7823 0.7677 0.3037
F ×2 at 0.4159 0.2621 0.1746
F ×2 at 0.1618 0.7194 0.1979
F ×2 at 0.6963 0.8970 0.0803
F ×2 at 0.8887 0.0439 0.2757
F ×2 at 0.7669 0.5002 0.2808
F ×2 at 0.1979 0.3312 0.4700
F ×2 at 0.4123 0.8493 0.4062
Volume 138.8 Å³ per formula unit, formation energy -774 kcal/mol

Li4VF6
Space group Cc (No. 9), 44 atoms in the conventional cell
Cell: a = 9.074 Å, b = 5.199 Å, c = 10.363 Å, β = 94.28 °
Li ×4 at 0.3957 0.3386 0.9525
Li ×4 at 0.1746 0.7849 0.8230
Li ×4 at 0.4931 0.6884 0.6948
Li ×4 at 0.1139 0.6285 0.5529
V ×4 at 0.3349 0.2561 0.6459
F ×4 at 0.2330 0.5999 0.9715
F ×4 at 0.1780 0.1304 0.7690
F ×4 at 0.2739 0.6205 0.6983
F ×4 at 0.0104 0.0670 0.0588
F ×4 at 0.4406 0.9380 0.5728
F ×4 at 0.4749 0.7692 0.3081
Volume 121.9 Å³ per formula unit, formation energy -766 kcal/mol